Relaxed crystal structures (computed, ±0.05 eV per atom)

### Rb2TlCl5O
Space group Pnma (No. 62), 36 atoms in the conventional cell
Cell: a = 13.799 Å, b = 10.334 Å, c = 7.006 Å
Rb ×8 at 0.6366 0.9863 0.1884; neighbours 1 O at 2.88 Å, 10 Cl at 3.42–3.62 Å
Tl ×4 at 0.8876 0.2500 0.2111; neighbours 1 O at 2.19 Å, 5 Cl at 2.49–3.06 Å
Cl ×4 at 0.0113 0.2500 0.4714; neighbours 1 Tl at 2.50 Å, 4 Rb at 3.42–3.53 Å
Cl ×4 at 0.7381 0.2500 0.4096; neighbours 1 Tl at 2.49 Å, 4 Rb at 3.43–3.57 Å
Cl ×4 at 0.7294 0.2500 0.9041; neighbours 1 O at 1.70 Å, 1 Tl at 3.06 Å, 4 Rb at 3.42–3.61 Å
Cl ×8 at 0.8982 0.0079 0.1841; neighbours 1 Tl at 2.51 Å, 4 Rb at 3.42–3.62 Å
O ×4 at 0.8523 0.2500 0.9057; neighbours 1 Cl at 1.70 Å, 1 Tl at 2.19 Å, 2 Rb at 2.88 Å
Volume 249.8 Å³ per formula unit, formation energy -12.08 eV per formula unit

---

### MoN2
Space group Cc (No. 9), 12 atoms in the conventional cell
Cell: a = 5.688 Å, b = 5.692 Å, c = 5.427 Å, β = 119.37 °
Mo ×4 at 0.5373 0.8306 0.2859; neighbours 6 N at 1.73–2.35 Å
N ×4 at 0.7007 0.8836 0.6688; neighbours 3 Mo at 1.84–2.12 Å
N ×4 at 0.2620 0.1207 0.2954; neighbours 3 Mo at 1.73–2.35 Å
Volume 38.3 Å³ per formula unit, formation energy 0.27 eV per formula unit

---

### RbPO4
Space group P2_1/m (No. 11), 12 atoms in the conventional cell
Cell: a = 4.953 Å, b = 5.904 Å, c = 7.431 Å, β = 106.65 °
Rb ×2 at 0.8876 0.7500 0.2320; neighbours 11 O at 2.86–3.47 Å
P ×2 at 0.4586 0.2500 0.2984; neighbours 4 O at 1.52 Å
O ×2 at 0.4153 0.2500 0.4938; neighbours 1 P at 1.53 Å, 2 Rb at 2.86–3.47 Å
O ×2 at 0.7793 0.2500 0.3629; neighbours 1 P at 1.52 Å, 3 Rb at 2.99–3.20 Å
O ×4 at 0.3177 0.0587 0.1656; neighbours 1 P at 1.53 Å, 3 Rb at 2.95–3.28 Å
Volume 104.1 Å³ per formula unit, formation energy -10.13 eV per formula unit

---

### HgN6
Space group Iba2 (No. 45), 56 atoms in the conventional cell
Cell: a = 7.463 Å, b = 18.095 Å, c = 6.217 Å
Hg ×8 at 0.6572 0.4075 0.9946; neighbours 6 N at 2.06–2.84 Å
N ×8 at 0.7070 0.4611 0.2855; neighbours 1 N at 1.22 Å, 2 Hg at 2.08–2.74 Å
N ×8 at 0.8360 0.4347 0.3798; neighbours 2 N at 1.14–1.22 Å, 1 Hg at 2.78 Å
N ×8 at 0.9533 0.4133 0.4793; neighbours 1 N at 1.14 Å
N ×8 at 0.6160 0.3522 0.7086; neighbours 1 N at 1.21 Å, 2 Hg at 2.06–2.63 Å
N ×8 at 0.6663 0.2885 0.6971; neighbours 2 N at 1.14–1.21 Å, 1 Hg at 2.84 Å
N ×8 at 0.7094 0.2284 0.6733; neighbours 1 N at 1.14 Å
Volume 104.9 Å³ per formula unit, formation energy 6.26 eV per formula unit